Relaxed crystal structures (calculated, machine-learned potential, ±5 kJ/mol per atom)

Ba2NdAlO5
Space group P2_1 (No. 4), 18 atoms in the conventional cell
Cell: a = 7.286 Å, b = 6.095 Å, c = 7.488 Å, β = 117.59 °
Ba ×2 at 0.3677 0.2370 0.1007; neighbours 10 O at 2.64–3.39 Å
Ba ×2 at 0.8030 0.2404 0.6372; neighbours 10 O at 2.66–3.56 Å
Nd ×2 at 0.9055 0.2378 0.1650; neighbours 6 O at 2.26–2.52 Å
Al ×2 at 0.6667 0.7273 0.3382; neighbours 4 O at 1.76 Å
O ×2 at 0.9988 0.5077 0.0156; neighbours 2 Nd at 2.26 Å, 4 Ba at 2.72–3.00 Å
O ×2 at 0.5941 0.2591 0.8481; neighbours 1 Al at 1.77 Å, 1 Nd at 2.41 Å, 4 Ba at 2.66–3.20 Å
O ×2 at 0.1937 0.4306 0.7171; neighbours 1 Al at 1.77 Å, 1 Nd at 2.32 Å, 4 Ba at 2.81–3.39 Å
O ×2 at 0.7131 0.7481 0.5903; neighbours 1 Al at 1.76 Å, 1 Nd at 2.52 Å, 4 Ba at 2.64–3.33 Å
O ×2 at 0.2613 0.9642 0.7067; neighbours 1 Al at 1.77 Å, 1 Nd at 2.32 Å, 4 Ba at 2.76–3.56 Å
Volume 147.4 Å³ per formula unit, formation energy -2936 kJ/mol

---

Ti3Rh2In3
Space group P-62m (No. 189), 8 atoms in the conventional cell
Cell: a = 7.241 Å, c = 3.052 Å
Ti ×3 at 0.4154 0.0000 0.0000; neighbours 4 Rh at 2.66 Å, 6 In at 2.94–3.03 Å, 6 Ti at 3.05–3.77 Å
In ×3 at 0.7625 0.0000 0.5000; neighbours 2 Rh at 2.83 Å, 6 Ti at 2.94–3.03 Å, 4 In at 2.98–3.05 Å
Rh ×2 at 0.3333 0.6667 0.5000; neighbours 6 Ti at 2.66 Å, 3 In at 2.83 Å, 2 Rh at 3.05 Å
Volume 138.6 Å³ per formula unit, formation energy -428 kJ/mol

---

MgNi8Ti8O24
Space group P1 (No. 1), 41 atoms in the conventional cell
Cell: a = 5.481 Å, b = 8.930 Å, c = 9.074 Å, α = 67.94 °, β = 85.00 °, γ = 84.92 °
Mg ×1 at 0.5287 0.7735 0.2579; neighbours 6 O at 1.99–2.22 Å
Ti ×1 at 0.7058 0.1701 0.1783; neighbours 6 O at 1.84–2.15 Å
Ti ×1 at 0.7924 0.0800 0.5745; neighbours 6 O at 1.85–2.14 Å
Ti ×1 at 0.7830 0.5768 0.0586; neighbours 6 O at 1.80–2.07 Å
Ti ×1 at 0.2813 0.5763 0.5818; neighbours 6 O at 1.89–2.11 Å, 1 Ni at 2.43 Å
Ti ×1 at 0.7088 0.4311 0.4372; neighbours 6 O at 1.85–2.34 Å
Ti ×1 at 0.2106 0.4279 0.9273; neighbours 6 O at 1.83–2.18 Å
Ti ×1 at 0.1985 0.9371 0.4218; neighbours 6 O at 1.88–2.09 Å
Ti ×1 at 0.6842 0.9480 0.9167; neighbours 6 O at 1.84–2.14 Å
Ni ×1 at 0.2871 0.0822 0.0711; neighbours 6 O at 2.01–2.17 Å
Ni ×1 at 0.1744 0.6820 0.1511; neighbours 6 O at 2.01–2.23 Å
Ni ×1 at 0.2033 0.1831 0.6733; neighbours 6 O at 2.00–2.15 Å
Ni ×1 at 0.3004 0.3351 0.3226; neighbours 6 O at 2.03–2.16 Å
Ni ×1 at 0.6839 0.6858 0.6773; neighbours 6 O at 1.99–2.14 Å
Ni ×1 at 0.7915 0.3317 0.8258; neighbours 6 O at 2.02–2.10 Å
Ni ×1 at 0.9580 0.6922 0.3972; neighbours 3 O at 1.80–2.12 Å, 1 Ti at 2.43 Å
Ni ×1 at 0.2799 0.8375 0.8194; neighbours 6 O at 2.04–2.26 Å
O ×1 at 0.6533 0.3771 0.2099; neighbours 3 Ti at 1.95–2.34 Å, 1 Ni at 2.10 Å
O ×1 at 0.8504 0.0521 0.3735; neighbours 3 Ti at 1.89–2.09 Å
O ×1 at 0.9759 0.2264 0.0374; neighbours 2 Ti at 1.84–2.17 Å, 2 Ni at 2.02–2.10 Å
O ×1 at 0.9897 0.2949 0.4718; neighbours 2 Ti at 1.85–2.14 Å, 2 Ni at 2.05–2.12 Å
O ×1 at 0.1354 0.4774 0.1122; neighbours 2 Ti at 1.89–2.07 Å, 2 Ni at 2.02–2.09 Å
O ×1 at 0.1491 0.3852 0.7300; neighbours 2 Ti at 1.89–2.03 Å, 2 Ni at 2.05–2.09 Å
O ×1 at 0.1806 0.8703 0.2330; neighbours 3 Ni at 2.01–2.12 Å, 1 Mg at 2.02 Å, 1 Ti at 2.03 Å
O ×1 at 0.3547 0.1238 0.2848; neighbours 2 Ti at 1.89–2.08 Å, 2 Ni at 2.03–2.17 Å
O ×1 at 0.3493 0.0309 0.8734; neighbours 1 Ti at 1.93 Å, 3 Ni at 2.00–2.04 Å
O ×1 at 0.3659 0.5447 0.3737; neighbours 2 Ti at 2.02–2.07 Å, 1 Mg at 2.15 Å, 2 Ni at 2.16–2.23 Å
O ×1 at 0.5185 0.2307 0.5242; neighbours 2 Ti at 1.89–2.01 Å, 2 Ni at 2.07–2.13 Å
O ×1 at 0.5051 0.7274 0.0352; neighbours 2 Ti at 1.91–2.14 Å, 2 Ni at 2.01–2.26 Å, 1 Mg at 2.22 Å
O ×1 at 0.4845 0.2893 0.9780; neighbours 2 Ti at 1.83–2.15 Å, 2 Ni at 2.05–2.08 Å
O ×1 at 0.4703 0.7866 0.4771; neighbours 2 Ti at 1.88–2.08 Å, 1 Mg at 2.03 Å, 1 Ni at 2.11 Å
O ×1 at 0.6363 0.4774 0.6232; neighbours 2 Ti at 1.89–2.07 Å, 2 Ni at 2.02–2.14 Å
O ×1 at 0.6544 0.9841 0.1122; neighbours 2 Ti at 1.91–2.01 Å, 1 Mg at 1.99 Å, 1 Ni at 2.13 Å
O ×1 at 0.6463 0.8976 0.7141; neighbours 2 Ti at 1.85–2.08 Å, 2 Ni at 2.03–2.17 Å
O ×1 at 0.8385 0.1260 0.7755; neighbours 2 Ti at 1.84–2.05 Å, 2 Ni at 2.04–2.15 Å
O ×1 at 0.8222 0.6196 0.2627; neighbours 2 Ni at 1.82–2.12 Å, 2 Ti at 1.93–2.06 Å, 1 Mg at 2.01 Å
O ×1 at 0.8369 0.5323 0.8799; neighbours 2 Ti at 1.80–2.18 Å, 2 Ni at 2.03–2.07 Å
O ×1 at 0.0158 0.7349 0.5694; neighbours 2 Ni at 1.80–1.99 Å, 2 Ti at 1.92–2.08 Å
O ×1 at 0.9640 0.7862 0.9619; neighbours 2 Ti at 1.97–2.05 Å, 2 Ni at 2.02–2.05 Å
O ×1 at 0.1435 0.9911 0.6087; neighbours 2 Ti at 1.92–2.02 Å, 2 Ni at 2.05–2.07 Å
O ×1 at 0.3398 0.6181 0.7900; neighbours 2 Ti at 1.85–2.11 Å, 2 Ni at 2.07–2.09 Å
Volume 409.3 Å³ per formula unit, formation energy -9584 kJ/mol

---

Bi4O7
Space group P1 (No. 1), 22 atoms in the conventional cell
Cell: a = 5.524 Å, b = 7.631 Å, c = 7.928 Å, α = 88.04 °, β = 88.96 °, γ = 89.34 °
Bi ×1 at 0.2548 0.7441 0.0263; neighbours 6 O at 2.06–2.14 Å
Bi ×1 at 0.7612 0.9371 0.2091; neighbours 5 O at 2.19–2.40 Å
Bi ×1 at 0.2622 0.2514 0.0178; neighbours 6 O at 2.03–2.14 Å
Bi ×1 at 0.7710 0.0417 0.7374; neighbours 5 O at 2.12–2.68 Å
Bi ×1 at 0.7477 0.5595 0.7552; neighbours 6 O at 2.15–2.83 Å
Bi ×1 at 0.7638 0.4283 0.2926; neighbours 7 O at 2.17–2.91 Å
Bi ×1 at 0.2529 0.2597 0.5414; neighbours 5 O at 2.08–2.61 Å
Bi ×1 at 0.2656 0.7441 0.5103; neighbours 5 O at 2.09–2.41 Å
O ×1 at 0.0952 0.5016 0.0094; neighbours 4 Bi at 2.07–2.91 Å
O ×1 at 0.8840 0.1879 0.4883; neighbours 3 Bi at 2.17–2.45 Å
O ×1 at 0.4149 0.7266 0.7875; neighbours 3 Bi at 2.08–2.36 Å
O ×1 at 0.5580 0.6682 0.1581; neighbours 3 Bi at 2.06–2.40 Å
O ×1 at 0.4286 0.2912 0.2509; neighbours 3 Bi at 2.11–2.49 Å
O ×1 at 0.5319 0.3221 0.8521; neighbours 3 Bi at 2.03–2.68 Å
O ×1 at 0.9145 0.8163 0.6136; neighbours 3 Bi at 2.15–2.41 Å
O ×1 at 0.0758 0.7676 0.2621; neighbours 3 Bi at 2.11–2.25 Å
O ×1 at 0.9472 0.1829 0.1390; neighbours 3 Bi at 2.04–2.47 Å
O ×1 at 0.0830 0.1886 0.7907; neighbours 3 Bi at 2.12–2.23 Å
O ×1 at 0.4187 0.9957 0.0323; neighbours 3 Bi at 2.12–2.40 Å
O ×1 at 0.5667 0.5133 0.5235; neighbours 4 Bi at 2.15–2.61 Å
O ×1 at 0.9177 0.8671 0.9635; neighbours 3 Bi at 2.14–2.35 Å
O ×1 at 0.0849 0.5048 0.5392; neighbours 4 Bi at 2.08–2.75 Å
Volume 167.0 Å³ per formula unit, formation energy -1139 kJ/mol

---

Crystal structures of NdAl11O18 (±19 kJ/mol)

A) Cm, 298.3 Å³ per formula unit, energy above the lowest 0.0 kJ/mol
   Nd: 6 O at 2.16–2.74 Å
   Al: 4 to 6 O at 1.78–2.05 Å
   O: 2 to 4 Al at 1.78–2.05 Å, 0 to 1 Nd at 2.16–2.74 Å

B) P-1, 297.6 Å³ per formula unit, energy above the lowest 118.5 kJ/mol
   Nd: 8 O at 2.16–2.76 Å
   Al: 4 to 6 O at 1.79–2.10 Å
   O: 2 to 4 Al at 1.79–2.10 Å, 0 to 1 Nd at 2.16–2.76 Å